Relaxed crystal structures (calculated, ±5 kJ/mol per atom)

### Sr2GdNbO6
Space group Pn-3 (No. 201), 40 atoms in the conventional cell
Cell: a = 8.304 Å
Sr ×2; neighbours 12 O at 2.93 Å
Sr ×6; neighbours 12 O at 2.51–3.37 Å
Gd ×4; neighbours 6 O at 2.25 Å
Nb ×4; neighbours 6 O at 1.99 Å
O ×24; neighbours 1 Nb at 1.99 Å, 1 Gd at 2.25 Å, 4 Sr at 2.51–3.37 Å
Volume 143.2 Å³ per formula unit, formation energy -3238 kJ/mol

### NdGd2
Space group P6/mmm (No. 191), 3 atoms in the conventional cell
Cell: a = 5.708 Å, c = 3.465 Å
Nd ×1; neighbours 2 Nd at 3.47 Å, 12 Gd at 3.72 Å
Gd ×2; neighbours 11 Gd at 3.30–4.78 Å, 6 Nd at 3.72 Å
Volume 97.8 Å³ per formula unit, formation energy 18 kJ/mol

### Nd3GdZr4O14
Space group R-3m (No. 166), 66 atoms in the conventional cell
Cell: a = 7.375 Å, c = 18.255 Å
Nd ×9; neighbours 6 O at 2.30 Å
Gd ×3; neighbours 6 O at 2.27 Å
Zr ×3; neighbours 8 O at 2.22–2.32 Å
Zr ×9; neighbours 8 O at 2.23–2.25 Å
O ×6; neighbours 4 Zr at 2.25–2.32 Å
O ×18; neighbours 2 Zr at 2.25 Å, 1 Gd at 2.27 Å, 1 Nd at 2.30 Å
O ×18; neighbours 2 Zr at 2.22 Å, 2 Nd at 2.31 Å
Volume 286.6 Å³ per formula unit, formation energy -7422 kJ/mol

### GdNi
Space group Cmcm (No. 63), 8 atoms in the conventional cell
Cell: a = 3.754 Å, b = 10.350 Å, c = 4.201 Å
Gd ×4; neighbours 7 Ni at 2.88–2.99 Å, 10 Gd at 3.57–4.20 Å
Ni ×4; neighbours 2 Ni at 2.57 Å, 7 Gd at 2.88–2.99 Å
Volume 40.8 Å³ per formula unit, formation energy -73 kJ/mol


Relaxed crystal structures (±0.05 eV per atom)

NiGdO3
Space group P2_1/c (No. 14), 20 atoms in the conventional cell
Cell: a = 5.217 Å, b = 5.503 Å, c = 9.097 Å, β = 124.94 °
Gd ×4 at 0.7331 0.9318 0.2498; neighbours 9 O at 2.27–3.05 Å
Ni ×2 at 0.5000 0.0000 0.5000; neighbours 6 O at 1.98–2.03 Å
Ni ×2 at 0.0000 0.5000 0.5000; neighbours 6 O at 1.88–1.92 Å
O ×4 at 0.8499 0.5251 0.2568; neighbours 2 Ni at 1.88–1.98 Å, 3 Gd at 2.27–3.05 Å
O ×4 at 0.6576 0.6924 0.4535; neighbours 2 Ni at 1.90–2.03 Å, 3 Gd at 2.31–2.58 Å
O ×4 at 0.2372 0.7916 0.5488; neighbours 2 Ni at 1.92–2.02 Å, 3 Gd at 2.32–2.59 Å
Volume 53.5 Å³ per formula unit, formation energy -12.56 eV per formula unit

---

NiGd2RuO6
Space group P2_1/c (No. 14), 20 atoms in the conventional cell
Cell: a = 5.273 Å, b = 5.739 Å, c = 9.188 Å, β = 124.92 °
Gd ×4 at 0.7746 0.5770 0.2496; neighbours 9 O at 2.27–3.17 Å
Ni ×2 at 0.5000 0.0000 0.0000; neighbours 6 O at 2.02–2.07 Å
Ru ×2 at 0.0000 0.0000 0.5000; neighbours 6 O at 1.96–2.03 Å
O ×4 at 0.6416 0.9625 0.2542; neighbours 1 Ru at 1.96 Å, 1 Ni at 2.02 Å, 3 Gd at 2.27–3.17 Å
O ×4 at 0.1253 0.3029 0.4436; neighbours 1 Ru at 2.03 Å, 1 Ni at 2.07 Å, 3 Gd at 2.30–2.64 Å
O ×4 at 0.2578 0.8089 0.4460; neighbours 1 Ru at 2.02 Å, 1 Ni at 2.07 Å, 3 Gd at 2.30–2.63 Å
Volume 114.0 Å³ per formula unit, formation energy -25.24 eV per formula unit

---

SrNiGdO4
Space group I4mm (No. 107), 14 atoms in the conventional cell
Cell: a = 3.753 Å, c = 12.046 Å
Sr ×2 at 0.5000 0.5000 0.1419; neighbours 9 O at 2.37–2.68 Å
Gd ×2 at 0.0000 0.0000 0.3627; neighbours 9 O at 2.27–2.67 Å
Ni ×2 at 0.0000 0.0000 0.0028; neighbours 6 O at 1.88–2.07 Å
O ×2 at 0.5000 0.5000 0.3388; neighbours 1 Ni at 1.98 Å, 1 Sr at 2.37 Å, 4 Gd at 2.67 Å
O ×2 at 0.0000 0.0000 0.1746; neighbours 1 Ni at 2.07 Å, 1 Gd at 2.27 Å, 4 Sr at 2.68 Å
O ×4 at 0.5000 0.0000 0.4896; neighbours 2 Ni at 1.88 Å, 2 Gd at 2.42 Å, 2 Sr at 2.62 Å
Volume 84.8 Å³ per formula unit, formation energy -18.70 eV per formula unit

---

GdNi2P2
Space group I4/mmm (No. 139), 10 atoms in the conventional cell
Cell: a = 3.884 Å, c = 9.339 Å
Gd ×2 at 0.0000 0.0000 0.0000; neighbours 10 P at 2.98–3.52 Å, 8 Ni at 3.04 Å, 4 Gd at 3.88 Å
Ni ×4 at 0.5000 0.0000 0.2500; neighbours 4 P at 2.27 Å, 4 Ni at 2.75 Å, 4 Gd at 3.04 Å
P ×4 at 0.5000 0.5000 0.1235; neighbours 4 Ni at 2.27 Å, 1 P at 2.31 Å, 5 Gd at 2.98–3.52 Å
Volume 70.4 Å³ per formula unit, formation energy -5.42 eV per formula unit

---

GdNiPb
Space group Pnma (No. 62), 12 atoms in the conventional cell
Cell: a = 7.218 Å, b = 4.539 Å, c = 7.687 Å
Gd ×4 at 0.5120 0.2500 0.7935; neighbours 6 Ni at 3.04–3.35 Å, 6 Pb at 3.15–3.23 Å, 6 Gd at 3.67–4.54 Å
Ni ×4 at 0.8012 0.2500 0.0805; neighbours 4 Pb at 2.62–2.86 Å, 6 Gd at 3.04–3.35 Å
Pb ×4 at 0.6971 0.2500 0.4107; neighbours 4 Ni at 2.62–2.86 Å, 6 Gd at 3.15–3.23 Å
Volume 63.0 Å³ per formula unit, formation energy -1.81 eV per formula unit

---

GdNi2Sb2
Space group I4/mmm (No. 139), 10 atoms in the conventional cell
Cell: a = 4.272 Å, c = 10.554 Å
Gd ×2 at 0.5000 0.5000 0.5000; neighbours 10 Sb at 3.33–3.87 Å, 8 Ni at 3.39 Å, 4 Gd at 4.27 Å
Ni ×4 at 0.0000 0.5000 0.7500; neighbours 4 Sb at 2.47 Å, 4 Ni at 3.02 Å, 4 Gd at 3.39 Å
Sb ×4 at 0.5000 0.5000 0.8671; neighbours 4 Ni at 2.47 Å, 1 Sb at 2.80 Å, 5 Gd at 3.33–3.87 Å
Volume 96.3 Å³ per formula unit, formation energy -3.27 eV per formula unit